Mixtures of solids and their lowest-energy products at 0 K (calculated, from a machine-learned potential)

2 Y2Te3 + 3 SiTe2 → 3 Si + 4 YTe3   -85 ± 70 kJ/mol
RuO2 + CdO: no products of lower energy found
BiF3 + Re: no products of lower energy found
LaF3 + XeF6: no products of lower energy found
SiI4 + Tc: no products of lower energy found
Ac2S3 + 3 Sm → 2 Ac + 3 SmS   -194 ± 70 kJ/mol
La2O3 + EuO: no products of lower energy found
Al2S3 + K2S: no products of lower energy found
YI3 + Hg: no products of lower energy found
Gd2O3 + Nd2O3: no products of lower energy found

---

5 GeBr2 + 2 Ta → 5 Ge + 2 TaBr5   -326 ± 30 kJ/mol
GdBr3 + SiBr4: no products of lower energy found
3 ScN + Ta3N5 → N2 + 3 ScTaN2   -34 ± 110 kJ/mol
AlCl3 + Pb: no products of lower energy found
3 CdSe + 2 Ho → 3 Cd + Ho2Se3   -602 ± 30 kJ/mol
BaF2 + Tl: no products of lower energy found
RuSe2 + Cr2Se3: no products of lower energy found
3 Sb2O5 + 10 Fe → 6 Sb + 5 Fe2O3   -1097 ± 60 kJ/mol